## Crystal structures (calculated, ±0.07 eV/atom)

Li4CO4
Space group I-42m (No. 121), 18 atoms in the conventional cell
Cell: a = 4.146 Å, c = 7.752 Å
Li ×8 at 0.3000 0.3000 0.6437; neighbours 6 O at 1.93–2.16 Å
C ×2 at 0.5000 0.5000 0.0000; neighbours 4 O at 1.40 Å
O ×8 at 0.6935 0.6935 0.8931; neighbours 1 C at 1.40 Å, 6 Li at 1.93–2.16 Å
Volume 66.6 Å³ per formula unit, formation energy -1.932 eV/atom

Li2Mn2OF6
Space group P-1 (No. 2), 22 atoms in the conventional cell
Cell: a = 5.380 Å, b = 6.197 Å, c = 8.681 Å, α = 71.82 °, β = 77.35 °, γ = 85.94 °
Li ×2 at 0.0694 0.3850 0.2732; neighbours 5 F at 1.80–2.06 Å
Li ×2 at 0.5267 0.2479 0.3654; neighbours 3 F at 1.85–1.99 Å, 2 O at 2.23–2.27 Å
Mn ×2 at 0.3337 0.0011 0.1765; neighbours 1 O at 1.82 Å, 5 F at 1.84–2.17 Å
Mn ×2 at 0.7926 0.7987 0.3021; neighbours 1 O at 1.81 Å, 5 F at 1.89–2.21 Å
O ×2 at 0.4707 0.8980 0.3601; neighbours 2 Mn at 1.81 Å, 2 Li at 2.23–2.27 Å
F ×2 at 0.4011 0.2954 0.1581; neighbours 1 Mn at 1.84 Å, 2 Li at 1.98 Å
F ×2 at 0.9431 0.0948 0.2542; neighbours 2 Mn at 1.94–2.16 Å, 1 Li at 2.03 Å
F ×2 at 0.7046 0.9157 0.0517; neighbours 3 Mn at 1.94–2.21 Å
F ×2 at 0.1460 0.7248 0.2204; neighbours 2 Mn at 1.94 Å, 1 Li at 2.06 Å
F ×2 at 0.7301 0.5011 0.3042; neighbours 2 Li at 1.85–1.91 Å, 1 Mn at 1.89 Å
F ×2 at 0.1850 0.2890 0.4631; neighbours 2 Li at 1.80–1.88 Å, 1 Mn at 1.97 Å
Volume 134.2 Å³ per formula unit, formation energy -2.721 eV/atom

AlSi3O8
Space group P-1 (No. 2), 24 atoms in the conventional cell
Cell: a = 7.391 Å, b = 7.482 Å, c = 7.858 Å, α = 117.48 °, β = 105.42 °, γ = 102.65 °
Al ×2 at 0.2087 0.8150 0.1771; neighbours 4 O at 1.69–1.87 Å
Si ×2 at 0.3417 0.5577 0.8025; neighbours 4 O at 1.59–1.63 Å
Si ×2 at 0.3215 0.7797 0.5779; neighbours 4 O at 1.58–1.71 Å
Si ×2 at 0.2271 0.1814 0.8428; neighbours 4 O at 1.58–1.63 Å
O ×2 at 0.4188 0.0944 0.3229; neighbours 1 Si at 1.71 Å, 1 Al at 1.87 Å
O ×2 at 0.4111 0.3217 0.0781; neighbours 2 Si at 1.62 Å
O ×2 at 0.2783 0.7357 0.3517; neighbours 1 Si at 1.58 Å, 1 Al at 1.73 Å
O ×2 at 0.2683 0.3011 0.7204; neighbours 2 Si at 1.62 Å
O ×2 at 0.9861 0.8477 0.1459; neighbours 1 Si at 1.58 Å, 1 Al at 1.69 Å
O ×2 at 0.2416 0.6758 0.9540; neighbours 1 Si at 1.59 Å, 1 Al at 1.69 Å
O ×2 at 0.2377 0.9441 0.7143; neighbours 2 Si at 1.59–1.62 Å
O ×2 at 0.2765 0.5721 0.5956; neighbours 2 Si at 1.59–1.63 Å
Volume 170.4 Å³ per formula unit, formation energy -2.892 eV/atom

TmThTc2
Space group Fm-3m (No. 225), 16 atoms in the conventional cell
Cell: a = 6.873 Å
Tm ×4 at 0.0000 0.5000 0.5000; neighbours 8 Tc at 2.98 Å, 6 Th at 3.44 Å
Th ×4 at 0.5000 0.5000 0.5000; neighbours 8 Tc at 2.98 Å, 6 Tm at 3.44 Å, 12 Th at 4.86 Å
Tc ×8 at 0.7500 0.2500 0.2500; neighbours 4 Tm at 2.98 Å, 4 Th at 2.98 Å, 6 Tc at 3.44 Å
Volume 81.2 Å³ per formula unit, formation energy -0.035 eV/atom
Same arrangement of atoms: YbPaIr2, GdDyRh2, ScPaRu2, LuMnRh2

Na3ZnTa5Si3P6O36
Space group P3c1 (No. 158), 108 atoms in the conventional cell
Cell: a = 8.674 Å, c = 22.123 Å
Na ×2 at 0.0000 0.0000 0.4987; neighbours 6 O at 2.52 Å
Na ×2 at 0.6667 0.3333 0.8284; neighbours 6 O at 2.32–2.65 Å
Na ×2 at 0.3333 0.6667 0.1637; neighbours 6 O at 2.42–2.49 Å
Ta ×2 at 0.0000 0.0000 0.3562; neighbours 6 O at 1.93–1.96 Å
Ta ×2 at 0.0000 0.0000 0.6446; neighbours 6 O at 1.94–1.99 Å
Ta ×2 at 0.6667 0.3333 0.9786; neighbours 6 O at 1.92–2.00 Å
Ta ×2 at 0.3333 0.6667 0.0191; neighbours 6 O at 1.90–2.02 Å
Ta ×2 at 0.3333 0.6667 0.3085; neighbours 6 O at 1.90–2.04 Å
Zn ×2 at 0.6667 0.3333 0.6910; neighbours 6 O at 2.03–2.12 Å
Si ×6 at 0.6189 0.6638 0.9149; neighbours 4 O at 1.60 Å
P ×6 at 0.2912 0.9992 0.2498; neighbours 4 O at 1.48–1.56 Å
P ×6 at 0.9549 0.3356 0.5874; neighbours 4 O at 1.48–1.57 Å
O ×6 at 0.1754 0.9835 0.3047; neighbours 1 P at 1.54 Å, 1 Ta at 1.96 Å
O ×6 at 0.8086 0.9890 0.6928; neighbours 1 P at 1.56 Å, 1 Ta at 1.94 Å
O ×6 at 0.8796 0.3571 0.6446; neighbours 1 P at 1.48 Å, 1 Zn at 2.03 Å
O ×6 at 0.4670 0.3044 0.0313; neighbours 1 P at 1.54 Å, 1 Ta at 2.00 Å
O ×6 at 0.5344 0.7089 0.9725; neighbours 1 Si at 1.61 Å, 1 Ta at 1.90 Å
O ×6 at 0.1379 0.6422 0.3546; neighbours 1 Si at 1.62 Å, 1 Ta at 1.90 Å
O ×6 at 0.0009 0.8224 0.4085; neighbours 1 Si at 1.61 Å, 1 Ta at 1.93 Å, 1 Na at 2.52 Å
O ×6 at 0.9849 0.1720 0.5887; neighbours 1 P at 1.57 Å, 1 Ta at 1.99 Å, 1 Na at 2.53 Å
O ×6 at 0.7001 0.1656 0.7531; neighbours 1 P at 1.48 Å, 1 Zn at 2.12 Å, 1 Na at 2.32 Å
O ×6 at 0.6188 0.4810 0.9262; neighbours 1 Si at 1.60 Å, 1 Ta at 1.92 Å, 1 Na at 2.65 Å
O ×6 at 0.3610 0.5009 0.0765; neighbours 1 P at 1.55 Å, 1 Ta at 2.02 Å, 1 Na at 2.49 Å
O ×6 at 0.3052 0.8292 0.2481; neighbours 1 P at 1.54 Å, 1 Ta at 2.04 Å, 1 Na at 2.42 Å
Volume 720.8 Å³ per formula unit, formation energy -2.818 eV/atom
Same arrangement of atoms: Na3ZnNb5Si3P6O36, Na3CaTa5Si3P6O36

GdTe
Space group P-6m2 (No. 187), 2 atoms in the conventional cell
Cell: a = 4.085 Å, c = 4.058 Å
Gd ×1 at 0.6667 0.3333 0.5000; neighbours 6 Te at 3.11 Å, 8 Gd at 4.06–4.09 Å
Te ×1 at 0.3333 0.6667 0.0000; neighbours 6 Gd at 3.11 Å
Volume 58.7 Å³ per formula unit, formation energy -1.572 eV/atom
Same arrangement of atoms: TaP